## Lowest-energy products of mixtures of solids, 0 K (computed)

UF6 + CuF2: no products of lower energy found

PdF4 + 2 Cd → Pd + 2 CdF2
Formation energies (kJ/mol): PdF4 -547.2; Cd 0.0; Pd 0.0; CdF2 -705.4.
ΔE = 1×(0.0) + 2×(-705.4) − 1×(-547.2) − 2×(0.0) ≈ -864 ± 13 kJ/mol

CrBr3 + MgBr2: no products of lower energy found

* * *

UF6 + ThF4: no products of lower energy found
3 PbCl2 + 2 Sc → 3 Pb + 2 ScCl3   -197 ± 5 kcal/mol
3 CdSe + 2 Gd → 3 Cd + Gd2Se3   -145 ± 7 kcal/mol
ThF4 + CuF2: no products of lower energy found
CO2 + As2O5: no products of lower energy found
CaBr2 + Tb: no products of lower energy found

* * *

## Na2UF6 polymorphs (±7 meV/atom)

1) C2/c, 123.2 Å³ per formula unit, relative energy 13 meV/atom
   Na: 8 F at 2.38–2.48 Å
   Na: 8 F at 2.39–2.46 Å
   U: 8 F at 2.20–2.37 Å
   F: 1 U at 2.20 Å, 3 Na at 2.39–2.44 Å
   F: 1 U at 2.21 Å, 3 Na at 2.38–2.42 Å
   F: 2 U at 2.35 Å, 2 Na at 2.46–2.48 Å

2) P321, 112.7 Å³ per formula unit, relative energy 1 meV/atom
   Na: 9 F at 2.27–2.84 Å
   U: 9 F at 2.22–2.38 Å
   F: 2 Na at 2.27 Å, 2 U at 2.38 Å
   F: 1 U at 2.22 Å, 4 Na at 2.44–2.84 Å

3) P-3, 113.8 Å³ per formula unit, relative energy 0 meV/atom
   Na: 6 F at 2.29 Å
   Na: 9 F at 2.43–2.53 Å
   Na: 6 F at 2.34 Å
   U: 9 F at 2.21–2.40 Å
   F: 1 U at 2.21 Å, 3 Na at 2.34–2.53 Å
   F: 2 Na at 2.29–2.50 Å, 2 U at 2.37–2.40 Å

4) Immm, 123.6 Å³ per formula unit, relative energy 13 meV/atom
   Na: 8 F at 2.37–2.45 Å
   U: 8 F at 2.20–2.36 Å
   F: 1 U at 2.20 Å, 3 Na at 2.37–2.45 Å
   F: 2 U at 2.36 Å, 2 Na at 2.45 Å

* * *

## Lowest-energy products of mixtures of solids, 0 K

3 UF6 + Re → ReF6 + 3 UF4   -446 ± 40 kJ/mol
PI3 + Al → P + AlI3   -280 ± 10 kJ/mol
NiTe + ZnTe: no products of lower energy found
ErI3 + GaI3: no products of lower energy found
KI + RhI3: no products of lower energy found
SiS2 + Sn: no products of lower energy found
3 FeBr2 + 2 Ti → 3 Fe + 2 TiBr3   -378 ± 20 kJ/mol
SnI4 + CoI2: no products of lower energy found
PtF4 + GaF3: no products of lower energy found
2 As2O3 + 4 PbO2 → Pb3As2O8 + PbAs2O6   -686 ± 40 kJ/mol

* * *

## Crystal structures (±0.9 kcal/mol per atom)

Na3UF8
Space group I4/mmm (No. 139), 24 atoms in the conventional cell
Cell: a = 5.387 Å, c = 10.747 Å
Na ×2 at 0.5000 0.5000 0.0000; neighbours 8 F at 2.39 Å
Na ×4 at 0.5000 0.0000 0.2500; neighbours 8 F at 2.39 Å
U ×2 at 0.5000 0.5000 0.5000; neighbours 8 F at 2.18 Å
F ×16 at 0.7668 0.7668 0.1169; neighbours 1 U at 2.18 Å, 3 Na at 2.39 Å
Volume 156.0 Å³ per formula unit, formation energy -941 kcal/mol
Same arrangement of atoms: Sr3CaI8, Ba3CaI8, Na3PaF8, Ba3SrI8

---

NaUF6
Space group Fm-3m (No. 225), 32 atoms in the conventional cell
Cell: a = 8.657 Å
Na ×4 at 0.5000 0.0000 0.5000; neighbours 6 F at 2.26 Å
U ×4 at 0.0000 0.5000 0.0000; neighbours 6 F at 2.06 Å
F ×24 at 0.7385 0.0000 0.0000; neighbours 1 U at 2.06 Å, 1 Na at 2.26 Å
Volume 162.2 Å³ per formula unit, formation energy -654 kcal/mol
Same arrangement of atoms: FeHfF6, WTeO6, FeSnO6, MnHfF6

---

Na3VU6F30
Space group P-3c1 (No. 165), 80 atoms in the conventional cell
Cell: a = 9.803 Å, c = 12.930 Å
Na ×4 at 0.6667 0.3333 0.6613; neighbours 6 F at 2.26–2.31 Å
Na ×2 at 0.0000 0.0000 0.5000; neighbours 12 F at 2.58–2.65 Å
U ×12 at 0.0752 0.6747 0.6019; neighbours 9 F at 2.27–2.39 Å
V ×2 at 0.0000 0.0000 0.7500; neighbours 6 F at 1.92 Å
F ×12 at 0.8683 0.5650 0.7167; neighbours 1 Na at 2.26 Å, 2 U at 2.30–2.39 Å
F ×12 at 0.8808 0.6917 0.5183; neighbours 2 U at 2.27–2.34 Å, 1 Na at 2.65 Å
F ×12 at 0.1196 0.5850 0.4478; neighbours 2 U at 2.31–2.38 Å, 1 Na at 2.31 Å
F ×12 at 0.0813 0.9007 0.6604; neighbours 1 V at 1.92 Å, 1 U at 2.31 Å, 1 Na at 2.58 Å
F ×12 at 0.3401 0.8285 0.6367; neighbours 2 U at 2.27–2.30 Å
Volume 538.0 Å³ per formula unit, formation energy -3505 kcal/mol
Same arrangement of atoms: Na3Np6FeF30, Na3GaU6F30, Na3AlU6F30, Na3CrU6F30

* * *

## Bond lengths by coordination number

| bond | neighbours | average length, median (Å) | average length, middle 80% (Å) | crystals | example |
| --- | --- | --- | --- | --- | --- |
| U(IV)–F | 8 | 2.29 | 2.24–2.31 | 8 | K2UF6 |
| U(IV)–F | 9 | 2.33 | 2.30–2.38 | 12 | RbU2F9 |